# Relaxed crystal structure (computed, machine-learned potential, ±0.03 eV/atom)

### MgYWS4
Space group Imm2 (No. 44), 28 atoms in the conventional cell
Cell: a = 7.027 Å, b = 7.728 Å, c = 10.881 Å
Y ×4 at 0.0000 0.7456 0.5068; neighbours 6 S at 2.64–2.75 Å
Mg ×2 at 0.5000 0.5000 0.3588; neighbours 4 S at 2.43–2.51 Å
Mg ×2 at 0.5000 0.0000 0.6140; neighbours 4 S at 2.33–2.44 Å
W ×4 at 0.1992 0.0000 0.2507; neighbours 6 S at 2.41–2.67 Å, 1 W at 2.80 Å
S ×4 at 0.5000 0.7892 0.2531; neighbours 1 Mg at 2.51 Å, 2 W at 2.67 Å, 1 Y at 2.69 Å
S ×4 at 0.7544 0.0000 0.4760; neighbours 1 Mg at 2.33 Å, 1 W at 2.47 Å, 2 Y at 2.64 Å
S ×4 at 0.0000 0.7467 0.2539; neighbours 2 W at 2.41 Å, 1 Mg at 2.44 Å, 1 Y at 2.75 Å
S ×4 at 0.7335 0.5000 0.5231; neighbours 1 Mg at 2.43 Å, 1 W at 2.49 Å, 2 Y at 2.67 Å
Volume 147.7 Å³ per formula unit, formation energy -1.395 eV/atom

# Relaxed crystal structures (±5 kJ/mol per atom)

### Li2FeTiO4
Space group P-1 (No. 2), 32 atoms in the conventional cell
Cell: a = 5.889 Å, b = 5.910 Å, c = 10.223 Å, α = 73.26 °, β = 73.56 °, γ = 60.32 °
Li ×1 at 0.5000 0.5000 0.0000
Li ×1 at 0.0000 0.0000 0.5000
Li ×2 at 0.2512 0.7513 0.2501
Li ×1 at 0.5000 0.0000 0.0000
Li ×1 at 0.0000 0.5000 0.5000
Li ×1 at 0.0000 0.0000 0.0000
Li ×1 at 0.5000 0.5000 0.5000
Ti ×2 at 0.2361 0.2561 0.2435
Ti ×2 at 0.7346 0.2453 0.2569
Fe ×1 at 0.5000 0.0000 0.5000
Fe ×2 at 0.2491 0.2530 0.7505
Fe ×1 at 0.0000 0.5000 0.0000
O ×2 at 0.6492 0.5978 0.1325
O ×2 at 0.1306 0.1049 0.6377
O ×2 at 0.1396 0.6005 0.1334
O ×2 at 0.6301 0.0913 0.6298
O ×2 at 0.6108 0.1431 0.1358
O ×2 at 0.1118 0.6441 0.6343
O ×2 at 0.8806 0.8711 0.8626
O ×2 at 0.3875 0.3732 0.3628
Volume 72.9 Å³ per formula unit, formation energy -1914 kJ/mol

### Yb2NiAs2
Space group P6_3/mmc (No. 194), 10 atoms in the conventional cell
Cell: a = 4.053 Å, c = 13.908 Å
Yb ×4 at 0.3333 0.6667 0.6157
Ni ×2 at 0.0000 0.0000 0.2500
As ×2 at 0.3333 0.6667 0.2500
As ×2 at 0.0000 0.0000 0.5000
Volume 98.9 Å³ per formula unit, formation energy -544 kJ/mol